Relaxed crystal structures (calculated, ±0.05 eV/atom)

K2Ni4P4O15
Space group C2/c (No. 15), 200 atoms in the conventional cell
Cell: a = 10.266 Å, b = 13.596 Å, c = 18.043 Å, β = 102.95 °
K ×8 at 0.5559 0.1094 0.9556; neighbours 8 O at 2.67–3.27 Å
K ×8 at 0.3426 0.2487 0.7979; neighbours 9 O at 2.56–3.32 Å
Ni ×8 at 0.9040 0.9464 0.9323; neighbours 6 O at 1.96–2.17 Å
Ni ×8 at 0.5896 0.3223 0.0684; neighbours 6 O at 1.97–2.15 Å
Ni ×4 at 0.5000 0.6762 0.7500; neighbours 6 O at 1.98–2.09 Å
Ni ×4 at 0.5000 0.0374 0.2500; neighbours 4 O at 1.99–2.02 Å
Ni ×4 at 0.2500 0.2500 0.0000; neighbours 6 O at 2.00–2.10 Å
Ni ×4 at 0.5000 0.5463 0.2500; neighbours 6 O at 2.04–2.06 Å
P ×8 at 0.7799 0.0617 0.8202; neighbours 4 O at 1.51–1.57 Å
P ×8 at 0.8399 0.1524 0.0984; neighbours 4 O at 1.48–1.63 Å
P ×8 at 0.8347 0.9403 0.0987; neighbours 4 O at 1.50–1.60 Å
P ×8 at 0.6053 0.8411 0.8804; neighbours 4 O at 1.51–1.56 Å
O ×8 at 0.6453 0.9371 0.2650; neighbours 1 P at 1.51 Å, 1 Ni at 1.99 Å, 1 K at 2.78 Å
O ×8 at 0.2327 0.0459 0.4196; neighbours 2 P at 1.60–1.63 Å, 1 K at 2.89 Å
O ×8 at 0.3588 0.6571 0.8132; neighbours 1 P at 1.55 Å, 2 Ni at 2.05–2.10 Å, 1 K at 2.83 Å
O ×8 at 0.3981 0.7868 0.6931; neighbours 1 P at 1.51 Å, 1 Ni at 1.98 Å, 1 K at 2.56 Å
O ×8 at 0.4052 0.3441 0.6819; neighbours 1 P at 1.51 Å, 1 Ni at 2.04 Å, 2 K at 2.66–2.85 Å
O ×8 at 0.5548 0.2216 0.4406; neighbours 1 P at 1.56 Å, 2 Ni at 2.00–2.09 Å, 1 K at 2.84 Å
O ×8 at 0.2695 0.2234 0.4293; neighbours 1 P at 1.48 Å, 1 Ni at 1.97 Å, 2 K at 2.87–3.27 Å
O ×8 at 0.2729 0.1345 0.9270; neighbours 1 P at 1.50 Å, 1 Ni at 2.10 Å, 2 K at 2.86–3.02 Å
O ×8 at 0.1390 0.9664 0.6848; neighbours 1 P at 1.55 Å, 2 Ni at 2.05–2.08 Å, 1 K at 2.98 Å
O ×8 at 0.2446 0.1473 0.0785; neighbours 1 P at 1.56 Å, 2 Ni at 1.96–2.00 Å, 1 K at 2.94 Å
O ×8 at 0.2251 0.9366 0.0935; neighbours 1 P at 1.57 Å, 2 Ni at 2.06 Å, 1 K at 2.67 Å
O ×8 at 0.4453 0.4391 0.0517; neighbours 1 P at 1.56 Å, 3 Ni at 2.10–2.17 Å
O ×8 at 0.5522 0.3420 0.9491; neighbours 1 P at 1.55 Å, 2 Ni at 2.05–2.12 Å, 2 K at 3.17–3.32 Å
O ×8 at 0.4707 0.0623 0.1370; neighbours 1 P at 1.52 Å, 1 Ni at 2.02 Å, 1 K at 2.85 Å
O ×8 at 0.1033 0.9370 0.3171; neighbours 1 P at 1.51 Å, 2 Ni at 2.06–2.09 Å
Volume 306.8 Å³ per formula unit, formation energy -2.224 eV/atom

---

BeZrRh2
Space group P4/mmm (No. 123), 4 atoms in the conventional cell
Cell: a = 4.098 Å, c = 3.358 Å
Zr ×1 at 0.5000 0.5000 0.5000; neighbours 8 Rh at 2.65 Å, 4 Be at 2.90 Å, 6 Zr at 3.36–4.10 Å
Be ×1 at 0.0000 0.0000 0.5000; neighbours 8 Rh at 2.65 Å, 4 Zr at 2.90 Å
Rh ×2 at 0.5000 0.0000 0.0000; neighbours 4 Zr at 2.65 Å, 4 Be at 2.65 Å, 6 Rh at 2.90–3.36 Å
Volume 56.4 Å³ per formula unit, formation energy -0.695 eV/atom
Same arrangement of atoms: TaRu2Si

---

MgSi2
Space group P1 (No. 1), 12 atoms in the conventional cell
Cell: a = 3.666 Å, b = 5.216 Å, c = 12.094 Å, α = 87.36 °, β = 87.07 °, γ = 72.28 °
Mg ×1 at 0.3767 0.0407 0.8537; neighbours 7 Si at 2.71–2.99 Å, 3 Mg at 3.43–3.52 Å
Mg ×1 at 0.0503 0.7143 0.0722; neighbours 7 Si at 2.74–3.00 Å, 3 Mg at 3.33–3.44 Å
Mg ×1 at 0.4810 0.7988 0.3000; neighbours 5 Si at 2.83–3.09 Å, 2 Mg at 3.33–3.35 Å
Mg ×1 at 0.6905 0.4786 0.6826; neighbours 7 Si at 2.72–3.09 Å, 2 Mg at 3.43–3.52 Å
Si ×1 at 0.8106 0.2977 0.1979; neighbours 3 Si at 2.36 Å, 2 Mg at 2.83–2.92 Å
Si ×1 at 0.0851 0.6248 0.8400; neighbours 2 Si at 2.40 Å, 6 Mg at 2.71–2.91 Å
Si ×1 at 0.0510 0.8495 0.5286; neighbours 4 Si at 2.37–2.43 Å, 1 Mg at 3.09 Å
Si ×1 at 0.7749 0.1957 0.3895; neighbours 4 Si at 2.35–2.43 Å, 2 Mg at 2.88–2.97 Å
Si ×1 at 0.6585 0.4145 0.9378; neighbours 3 Si at 2.40–2.64 Å, 5 Mg at 2.72–3.09 Å
Si ×1 at 0.3958 0.1397 0.0945; neighbours 3 Si at 2.36–2.64 Å, 5 Mg at 2.74–2.99 Å
Si ×1 at 0.1782 0.3960 0.4790; neighbours 4 Si at 2.35–2.48 Å, 1 Mg at 2.94 Å
Si ×1 at 0.4478 0.0495 0.6243; neighbours 3 Si at 2.40–2.48 Å, 4 Mg at 2.77–3.06 Å
Volume 55.0 Å³ per formula unit, formation energy 0.155 eV/atom

---

Na6Ca4Al4SiS11O48
Space group P1 (No. 1), 222 atoms in the conventional cell
Cell: a = 8.484 Å, b = 14.829 Å, c = 22.029 Å, α = 89.30 °, β = 89.55 °, γ = 89.38 °
Na: neighbours 4 to 8 O at 2.18–3.00 Å
Ca: neighbours 6 to 8 O at 2.14–3.15 Å
Al: neighbours 5 to 6 O at 1.72–2.06 Å
Si: neighbours 4 O at 1.59–1.64 Å
S: neighbours 4 O at 1.43–1.52 Å
O: neighbours 0 to 1 S at 1.43–1.52 Å, 0 to 1 Al at 1.72–2.06 Å, 0 to 2 Ca at 2.14–3.15 Å, 0 to 3 Na at 2.18–3.00 Å, 0 to 1 Si at 1.59–1.64 Å
Volume 923.7 Å³ per formula unit, formation energy -2.292 eV/atom